# Crystal structures (computed, ±6 kJ/mol per atom)

### Ca4H2Si3O11
Space group Ama2 (No. 40), 160 atoms in the conventional cell
Cell: a = 20.477 Å, b = 10.321 Å, c = 9.069 Å
Ca ×8 at 0.1467 0.5983 0.4389
Ca ×8 at 0.1369 0.0934 0.5619
Ca ×4 at 0.2500 0.1159 0.2647
Ca ×4 at 0.0000 0.0000 0.3765
Ca ×4 at 0.2500 0.3342 0.5514
Ca ×4 at 0.0000 0.0000 0.7843
Si ×8 at 0.1268 0.8832 0.2418
Si ×8 at 0.0038 0.7136 0.5941
Si ×8 at 0.1261 0.8006 0.7526
H ×8 at 0.1522 0.8364 0.5199
H ×4 at 0.2500 0.0100 0.7852
H ×4 at 0.2500 0.9534 0.5321
O ×8 at 0.0251 0.1419 0.5731
O ×8 at 0.0368 0.6478 0.4545
O ×8 at 0.0586 0.2161 0.2318
O ×8 at 0.0532 0.8826 0.1636
O ×8 at 0.1101 0.9523 0.7620
O ×8 at 0.1620 0.2437 0.7347
O ×8 at 0.1699 0.2423 0.3828
O ×8 at 0.1735 0.9835 0.1530
O ×8 at 0.1113 0.9313 0.4074
O ×8 at 0.1702 0.7779 0.5986
O ×4 at 0.2500 0.0142 0.8912
O ×4 at 0.2500 0.0459 0.5165
Volume 239.6 Å³ per formula unit, formation energy -5958 kJ/mol

### UH10Cl2O15
Space group P2_1/c (No. 14), 112 atoms in the conventional cell
Cell: a = 5.339 Å, b = 15.053 Å, c = 15.004 Å, β = 98.99 °
U ×4 at 0.0126 0.6045 0.2966
H ×4 at 0.7716 0.4376 0.2107
H ×4 at 0.0416 0.4061 0.2630
H ×4 at 0.1454 0.7082 0.4792
H ×4 at 0.8802 0.7406 0.4290
H ×4 at 0.0107 0.5971 0.0906
H ×4 at 0.2623 0.5529 0.1362
H ×4 at 0.3456 0.7660 0.3010
H ×4 at 0.2383 0.7531 0.1990
H ×4 at 0.6822 0.4898 0.4008
H ×4 at 0.7967 0.5594 0.4690
Cl ×4 at 0.5996 0.8227 0.1074
Cl ×4 at 0.5942 0.8881 0.4354
O ×4 at 0.7080 0.6393 0.2468
O ×4 at 0.3163 0.5674 0.3444
O ×4 at 0.9143 0.4529 0.2569
O ×4 at 0.0233 0.7017 0.4242
O ×4 at 0.1211 0.5894 0.1481
O ×4 at 0.1970 0.7463 0.2596
O ×4 at 0.8312 0.5265 0.4167
O ×4 at 0.3529 0.7800 0.0921
O ×4 at 0.5862 0.9003 0.0500
O ×4 at 0.6507 0.8500 0.2006
O ×4 at 0.7918 0.7638 0.0872
O ×4 at 0.5190 0.9497 0.3614
O ×4 at 0.5778 0.7984 0.3982
O ×4 at 0.8540 0.9057 0.4723
O ×4 at 0.4317 0.8965 0.5010
Volume 297.8 Å³ per formula unit, formation energy -2871 kJ/mol

### CuV2H18N6O10
Space group P-1 (No. 2), 37 atoms in the conventional cell
Cell: a = 7.129 Å, b = 7.366 Å, c = 7.457 Å, α = 61.36 °, β = 75.43 °, γ = 73.22 °
V ×2 at 0.8409 0.4175 0.7661
Cu ×1 at 0.5000 0.0000 0.5000
H ×2 at 0.1441 0.1673 0.9551
H ×2 at 0.2207 0.3250 0.7118
H ×2 at 0.1627 0.4099 0.8934
H ×2 at 0.3748 0.9072 0.8915
H ×2 at 0.5945 0.7737 0.8593
H ×2 at 0.5648 0.0240 0.8107
H ×2 at 0.8627 0.0028 0.4253
H ×2 at 0.7538 0.2369 0.2661
H ×2 at 0.7556 0.1867 0.5065
N ×2 at 0.1274 0.3192 0.8430
N ×2 at 0.5069 0.9197 0.7986
N ×2 at 0.7449 0.1238 0.4146
O ×2 at 0.8569 0.1285 0.8534
O ×2 at 0.6880 0.2638 0.7429
O ×2 at 0.9303 0.6631 0.5594
O ×2 at 0.7299 0.6609 0.5464
O ×2 at 0.7410 0.4607 0.9659
Volume 326.1 Å³ per formula unit, formation energy -2494 kJ/mol

### CeAgSi2
Space group Cmcm (No. 63), 16 atoms in the conventional cell
Cell: a = 4.214 Å, b = 17.456 Å, c = 4.214 Å
Ce ×4 at 0.0000 0.4027 0.7500
Si ×4 at 0.0000 0.0318 0.7500
Si ×4 at 0.0000 0.1645 0.7500
Ag ×4 at 0.5000 0.2487 0.7500
Volume 77.5 Å³ per formula unit, formation energy -218 kJ/mol

### Na2Ti2Si3Ge2S3O24
Space group P1 (No. 1), 108 atoms in the conventional cell
Cell: a = 8.340 Å, b = 8.389 Å, c = 21.769 Å, α = 90.94 °, β = 90.97 °, γ = 119.46 °
Na: neighbours 6 O at 2.25–2.81 Å
Ti: neighbours 6 O at 1.75–2.35 Å
Si: neighbours 4 O at 1.59–1.66 Å
Ge: neighbours 5 to 6 O at 1.72–2.08 Å
S: neighbours 4 O at 1.42–1.50 Å
O: neighbours 0 to 1 Si at 1.59–1.66 Å, 0 to 1 Ge at 1.72–2.08 Å, 0 to 1 S at 1.42–1.50 Å, 0 to 1 Na at 2.25–2.81 Å, 0 to 1 Ti at 1.75–2.35 Å
Volume 441.8 Å³ per formula unit, formation energy -8070 kJ/mol

### Ti45Se16
Space group Cm (No. 8), 122 atoms in the conventional cell
Cell: a = 35.348 Å, b = 3.441 Å, c = 16.468 Å, β = 91.25 °
Ti: neighbours 0 to 5 Se at 2.52–2.92 Å, 0 to 14 Ti at 2.69–3.44 Å
Se: neighbours 7 to 9 Ti at 2.52–2.92 Å
Volume 1001.4 Å³ per formula unit, formation energy -4428 kJ/mol

### Gd3AlVS7
Space group P6_3 (No. 173), 24 atoms in the conventional cell
Cell: a = 9.623 Å, c = 6.101 Å
Gd ×6 at 0.8458 0.2243 0.7696
Al ×2 at 0.6667 0.3333 0.3455
V ×2 at 0.0000 0.0000 0.9417
S ×6 at 0.8995 0.1365 0.1884
S ×6 at 0.5691 0.0904 0.4959
S ×2 at 0.6667 0.3333 0.9826
Volume 244.6 Å³ per formula unit, formation energy -2293 kJ/mol
Same arrangement of atoms: BeDy3CrS7, ZnGd3AlS7, NiPr3AlS7, CoDy3AlS7

### Mg14ZnHfO16
Space group Pmmm (No. 47), 32 atoms in the conventional cell
Cell: a = 4.231 Å, b = 8.496 Å, c = 8.503 Å
Hf ×1 at 0.0000 0.5000 0.5000
Mg ×1 at 0.0000 0.0000 0.0000
Mg ×1 at 0.0000 0.5000 0.0000
Mg ×2 at 0.5000 0.7580 0.5000
Mg ×2 at 0.5000 0.7514 0.0000
Mg ×2 at 0.5000 0.0000 0.2483
Mg ×2 at 0.5000 0.5000 0.2425
Mg ×4 at 0.0000 0.7535 0.2464
Zn ×1 at 0.0000 0.0000 0.5000
O ×2 at 0.0000 0.0000 0.2433
O ×2 at 0.0000 0.5000 0.2373
O ×4 at 0.5000 0.7501 0.2502
O ×1 at 0.5000 0.0000 0.5000
O ×1 at 0.5000 0.5000 0.5000
O ×1 at 0.5000 0.0000 0.0000
O ×1 at 0.5000 0.5000 0.0000
O ×2 at 0.0000 0.7607 0.5000
O ×2 at 0.0000 0.7511 0.0000
Volume 305.6 Å³ per formula unit, formation energy -8889 kJ/mol